## Crystal structures of CrSbO4 (calculated, ±7 meV/atom)

1) Imma, 76.4 Å³ per formula unit, relative energy 219 meV/atom; a = 5.877 Å, b = 6.138 Å, c = 8.471 Å
   Cr (0.250, 0.250, 0.750): 6 O at 1.99–2.03 Å
   Sb (0.000, 0.500, 0.500): 6 O at 1.96–2.03 Å
   O (0.000, 0.466, 0.730): 1 Sb at 1.96 Å, 2 Cr at 1.99 Å
   O (0.725, 0.750, 0.011): 1 Cr at 2.03 Å, 2 Sb at 2.03 Å

2) Cmmm, 63.7 Å³ per formula unit, relative energy 0 meV/atom; a = 6.357 Å, b = 6.531 Å, c = 3.068 Å
   Cr (0.000, 0.000, 0.500): 6 O at 1.97–1.99 Å
   Sb (0.000, 0.500, 0.000): 6 O at 1.94–1.99 Å
   O (0.195, 0.000, 0.000): 1 Sb at 1.94 Å, 2 Cr at 1.97 Å
   O (0.000, 0.305, 0.500): 1 Cr at 1.99 Å, 2 Sb at 1.99 Å

3) P2/m, 70.3 Å³ per formula unit, relative energy 180 meV/atom; a = 4.690 Å, b = 3.065 Å, c = 5.255 Å, β = 111.5 °
   Cr (0.000, 0.000, 0.000): 6 O at 2.00–2.03 Å
   Sb (0.000, 0.500, 0.500): 6 O at 1.96–2.02 Å
   O (0.772, 0.000, 0.262): 2 Sb at 2.02 Å, 1 Cr at 2.03 Å
   O (0.790, 0.500, 0.760): 1 Sb at 1.96 Å, 2 Cr at 2.00 Å

4) I-4m2, 71.1 Å³ per formula unit, relative energy 106 meV/atom; a = 3.888 Å, c = 9.406 Å
   Cr (0.000, 0.500, 0.750): 6 O at 1.98 Å
   Sb (0.500, 0.500, 0.000): 6 O at 1.94–1.98 Å
   O (0.000, 0.500, 0.540): 1 Cr at 1.98 Å, 2 Sb at 1.98 Å
   O (0.000, 0.000, 0.707): 1 Sb at 1.94 Å, 2 Cr at 1.99 Å

---

## Crystal structures of Li2Cr2FeSbO8 (±9 kJ/mol)

1) Cm, 140.6 Å³ per formula unit, relative energy 0.0 kJ/mol; a = 10.132 Å, b = 5.842 Å, c = 9.504 Å, β = 90.3 °
   Li: 4 O at 1.75–1.97 Å
   Cr: 6 O at 1.93–2.04 Å
   Fe: 6 O at 1.93–2.07 Å
   Sb: 6 O at 1.96–2.03 Å
   O: 1 Li at 1.75–1.97 Å, 0 to 3 Cr at 1.93–2.04 Å, 0 to 2 Fe at 1.93–2.07 Å, 0 to 1 Sb at 1.96–2.03 Å

2) P1, 140.6 Å³ per formula unit, relative energy 0.4 kJ/mol; a = 5.845 Å, b = 9.505 Å, c = 10.126 Å, α = 89.9 °, β = 89.9 °, γ = 89.9 °
   Li: 4 O at 1.75–1.97 Å
   Cr: 6 O at 1.93–2.04 Å
   Fe: 6 O at 1.93–2.07 Å
   Sb: 6 O at 1.96–2.04 Å
   O: 1 Li at 1.75–1.97 Å, 0 to 2 Fe at 1.93–2.07 Å, 0 to 3 Cr at 1.93–2.04 Å, 0 to 1 Sb at 1.96–2.04 Å